Crystal structures (computed, machine-learned potential, ±0.05 eV per atom)

SrMgPt
Space group Pnma (No. 62), 12 atoms in the conventional cell
Cell: a = 7.524 Å, b = 4.411 Å, c = 8.530 Å
Sr ×4 at 0.0263 0.7500 0.8220; neighbours 5 Pt at 3.16–3.24 Å, 6 Mg at 3.36–3.57 Å, 6 Sr at 3.77–4.41 Å
Mg ×4 at 0.1385 0.7500 0.4371; neighbours 4 Pt at 2.73–2.94 Å, 2 Mg at 3.22 Å, 6 Sr at 3.36–3.57 Å
Pt ×4 at 0.2807 0.7500 0.1166; neighbours 4 Mg at 2.73–2.94 Å, 5 Sr at 3.16–3.24 Å
Volume 70.8 Å³ per formula unit, formation energy -2.01 eV per formula unit

---

CuLa3GeS7
Space group P6_3 (No. 173), 24 atoms in the conventional cell
Cell: a = 10.300 Å, c = 5.830 Å
La ×6 at 0.2310 0.8742 0.8176; neighbours 8 S at 2.87–3.14 Å
Cu ×2 at 0.0000 0.0000 0.7949; neighbours 3 S at 2.27 Å
Ge ×2 at 0.6667 0.3333 0.9001; neighbours 4 S at 2.18–2.22 Å
S ×6 at 0.1072 0.5857 0.5486; neighbours 1 Ge at 2.22 Å, 3 La at 2.92–3.06 Å
S ×6 at 0.8371 0.0882 0.8051; neighbours 1 Cu at 2.27 Å, 4 La at 2.87–3.14 Å
S ×2 at 0.6667 0.3333 0.5268; neighbours 1 Ge at 2.18 Å, 3 La at 3.07 Å
Volume 267.8 Å³ per formula unit, formation energy -21.75 eV per formula unit

---

ZnGa3N3O
Space group Cm (No. 8), 64 atoms in the conventional cell
Cell: a = 11.088 Å, b = 6.389 Å, c = 10.398 Å, β = 90.17 °
Zn ×4 at 0.2517 0.7570 0.7380; neighbours 2 N at 1.93–1.96 Å, 2 O at 1.97–2.19 Å
Zn ×2 at 0.3374 0.5000 0.9943; neighbours 1 N at 1.96 Å, 3 O at 1.99–2.08 Å
Zn ×2 at 0.6662 0.0000 0.4987; neighbours 3 N at 1.99 Å, 1 O at 2.08 Å
Ga ×2 at 0.4966 0.0000 0.7451; neighbours 1 O at 1.88 Å, 3 N at 1.90–2.00 Å
Ga ×2 at 0.5023 0.5000 0.7448; neighbours 4 N at 1.88–1.99 Å
Ga ×4 at 0.5789 0.2527 0.0007; neighbours 3 N at 1.90–1.95 Å, 1 O at 1.93 Å
Ga ×2 at 0.6672 0.5000 0.5016; neighbours 4 N at 1.90–1.98 Å
Ga ×4 at 0.2475 0.7577 0.2565; neighbours 3 N at 1.88–1.96 Å, 1 O at 2.01 Å
Ga ×4 at 0.4169 0.7522 0.5004; neighbours 4 N at 1.93–1.97 Å
Ga ×2 at 0.5044 0.5000 0.2541; neighbours 3 N at 1.89–1.96 Å, 1 O at 2.00 Å
Ga ×2 at 0.4999 0.0000 0.2554; neighbours 4 N at 1.89–1.98 Å
Ga ×2 at 0.3358 0.0000 0.0022; neighbours 2 N at 1.91–1.94 Å, 2 O at 1.91 Å
N ×4 at 0.4217 0.7487 0.6870; neighbours 3 Ga at 1.90–1.94 Å, 1 Zn at 1.96 Å
N ×2 at 0.4997 0.0000 0.9373; neighbours 4 Ga at 1.94–2.00 Å
N ×2 at 0.4960 0.0000 0.4370; neighbours 3 Ga at 1.89–1.93 Å, 1 Zn at 1.99 Å
N ×2 at 0.4990 0.5000 0.4358; neighbours 4 Ga at 1.89–1.98 Å
N ×4 at 0.2525 0.7555 0.4370; neighbours 3 Ga at 1.88–1.95 Å, 1 Zn at 2.00 Å
N ×2 at 0.3335 0.0000 0.1855; neighbours 4 Ga at 1.91–1.98 Å
N ×2 at 0.6616 0.5000 0.6841; neighbours 2 Ga at 1.88–1.90 Å, 2 Zn at 1.93 Å
N ×2 at 0.5049 0.5000 0.9361; neighbours 3 Ga at 1.90–1.99 Å, 1 Zn at 1.96 Å
N ×4 at 0.5832 0.7514 0.1870; neighbours 4 Ga at 1.94–1.97 Å
O ×2 at 0.3326 0.5000 0.1939; neighbours 3 Ga at 2.00 Å, 1 Zn at 2.08 Å
O ×4 at 0.2463 0.2412 0.9490; neighbours 2 Ga at 1.91–1.93 Å, 2 Zn at 1.99–2.19 Å
O ×2 at 0.6606 0.0000 0.6988; neighbours 1 Ga at 1.88 Å, 3 Zn at 1.97–2.08 Å
Volume 92.1 Å³ per formula unit, formation energy -7.30 eV per formula unit